Crystal structure (calculated, ±0.05 eV per atom)

### BaAg2Ge2
Space group I4/mmm (No. 139), 10 atoms in the conventional cell
Cell: a = 4.587 Å, c = 10.604 Å
Ba ×2 at 0.0000 0.0000 0.0000; neighbours 10 Ge at 3.48–4.05 Å, 8 Ag at 3.51 Å, 4 Ba at 4.59 Å
Ag ×4 at 0.0000 0.5000 0.7500; neighbours 4 Ge at 2.69 Å, 4 Ag at 3.24 Å, 4 Ba at 3.51 Å
Ge ×4 at 0.0000 0.0000 0.6182; neighbours 1 Ge at 2.51 Å, 4 Ag at 2.69 Å, 5 Ba at 3.48–4.05 Å
Volume 111.6 Å³ per formula unit, formation energy -1.74 eV per formula unit
Same arrangement of atoms: ThRh2Si2, CeNi2Si2, YRu2Si2, EuAu2Ge2